# Relaxed crystal structures (computed, ±0.05 eV/atom)

### K2Pd
Space group P4/mmm (No. 123), 3 atoms in the conventional cell
Cell: a = 5.663 Å, c = 3.420 Å
K ×2 at 0.5000 0.0000 0.5000; neighbours 4 Pd at 3.31 Å, 6 K at 3.42–4.00 Å
Pd ×1 at 0.5000 0.5000 0.0000; neighbours 8 K at 3.31 Å, 2 Pd at 3.42 Å
Volume 109.7 Å³ per formula unit, formation energy 0.207 eV/atom

### K4Ge23
Space group Pm-3n (No. 223), 54 atoms in the conventional cell
Cell: a = 10.806 Å
K ×2 at 0.5000 0.5000 0.5000; neighbours 20 Ge at 3.45–3.56 Å
K ×6 at 0.7500 0.0000 0.5000; neighbours 20 Ge at 3.65–4.01 Å
Ge ×6 at 0.7500 0.5000 0.0000; neighbours 4 Ge at 2.52 Å, 4 K at 3.82 Å
Ge ×16 at 0.6845 0.6845 0.6845; neighbours 4 Ge at 2.45–2.50 Å, 4 K at 3.45–4.01 Å
Ge ×24 at 0.5000 0.8069 0.6189; neighbours 4 Ge at 2.50–2.57 Å, 3 K at 3.56–3.65 Å
Volume 630.9 Å³ per formula unit, formation energy −0.054 eV/atom

### KPO4
Space group P-1 (No. 2), 12 atoms in the conventional cell
Cell: a = 4.837 Å, b = 5.751 Å, c = 7.092 Å, α = 89.86 °, β = 74.12 °, γ = 89.97 °
K ×2 at 0.8965 0.7493 0.7682; neighbours 11 O at 2.70–3.37 Å
P ×2 at 0.4530 0.2493 0.7037; neighbours 4 O at 1.52 Å
O ×2 at 0.4095 0.2501 0.4984; neighbours 1 P at 1.53 Å, 2 K at 2.70–3.37 Å
O ×2 at 0.7801 0.2494 0.6391; neighbours 1 P at 1.52 Å, 3 K at 2.88–3.12 Å
O ×2 at 0.3083 0.0526 0.8411; neighbours 1 P at 1.53 Å, 3 K at 2.80–3.26 Å
O ×2 at 0.6920 0.5551 0.1586; neighbours 1 P at 1.53 Å, 3 K at 2.80–3.26 Å
Volume 94.9 Å³ per formula unit, formation energy −1.677 eV/atom

### Yb3Os
Space group Fm-3m (No. 225), 16 atoms in the conventional cell
Cell: a = 7.091 Å
Yb ×8 at 0.7500 0.2500 0.7500; neighbours 10 Yb at 3.07–3.55 Å, 4 Os at 3.07 Å
Yb ×4 at 0.0000 0.0000 0.5000; neighbours 8 Yb at 3.07 Å, 6 Os at 3.55 Å
Os ×4 at 0.5000 0.5000 0.0000; neighbours 14 Yb at 3.07–3.55 Å
Volume 89.1 Å³ per formula unit, formation energy 0.280 eV/atom